Relaxed crystal structure (calculated, ±3 kJ/mol per atom)

### LiCr2P3O12
Space group Pbcm (No. 57), 72 atoms in the conventional cell
Cell: a = 8.459 Å, b = 8.607 Å, c = 11.809 Å
Li ×4; neighbours 5 O at 2.21–2.41 Å
Cr ×8; neighbours 6 O at 1.75–1.94 Å
P ×4; neighbours 4 O at 1.52–1.54 Å
P ×8; neighbours 4 O at 1.50–1.61 Å
O ×8; neighbours 1 P at 1.52 Å, 1 Cr at 1.86 Å
O ×8; neighbours 1 P at 1.54 Å, 1 Cr at 1.93 Å, 1 Li at 2.21 Å
O ×4; neighbours 2 Cr at 1.75 Å, 1 Li at 2.41 Å
O ×8; neighbours 1 P at 1.51 Å, 1 Cr at 1.92 Å
O ×4; neighbours 2 P at 1.61 Å
O ×8; neighbours 1 P at 1.50 Å, 1 Cr at 1.90 Å
O ×8; neighbours 1 P at 1.51 Å, 1 Cr at 1.94 Å, 1 Li at 2.25 Å
Volume 214.9 Å³ per formula unit, formation energy -3988 kJ/mol


Relaxed crystal structures (±0.7 kcal/mol per atom)

Li2CrP2O7
Space group P-1 (No. 2), 24 atoms in the conventional cell
Cell: a = 5.496 Å, b = 6.245 Å, c = 8.622 Å, α = 107.96 °, β = 96.46 °, γ = 105.86 °
Li ×2 at 0.1577 0.7604 0.9723
Li ×2 at 0.2835 0.2009 0.7741
Cr ×2 at 0.1118 0.6091 0.3733
P ×2 at 0.2484 0.1532 0.4093
P ×2 at 0.6132 0.6969 0.8727
O ×2 at 0.0835 0.8940 0.3183
O ×2 at 0.0693 0.3083 0.4291
O ×2 at 0.3420 0.5473 0.8644
O ×2 at 0.1915 0.4373 0.1537
O ×2 at 0.2804 0.0841 0.9709
O ×2 at 0.5748 0.7956 0.4296
O ×2 at 0.5742 0.7776 0.7125
Volume 132.2 Å³ per formula unit, formation energy -692 kcal/mol

---

Li2CrP5O15
Space group P2_1/m (No. 11), 46 atoms in the conventional cell
Cell: a = 5.040 Å, b = 13.114 Å, c = 8.898 Å, β = 100.75 °
Li ×4 at 0.9947 0.6180 0.4368
Cr ×2 at 0.5000 0.0000 0.0000
P ×4 at 0.0007 0.6401 0.9763
P ×4 at 0.3369 0.4272 0.3114
P ×2 at 0.4826 0.7500 0.4995
O ×4 at 0.8058 0.5254 0.5756
O ×4 at 0.4507 0.6556 0.6113
O ×4 at 0.1258 0.3577 0.1997
O ×4 at 0.1523 0.4296 0.9382
O ×4 at 0.4824 0.4936 0.2178
O ×2 at 0.7663 0.2500 0.6178
O ×4 at 0.2980 0.8719 0.9929
O ×2 at 0.0626 0.2500 0.9704
O ×2 at 0.7588 0.7500 0.4646
Volume 288.9 Å³ per formula unit, formation energy -1314 kcal/mol

---

Li4Cr2P3O12
Space group P2_1/c (No. 14), 84 atoms in the conventional cell
Cell: a = 8.358 Å, b = 8.524 Å, c = 14.686 Å, β = 122.83 °
Li ×4 at 0.2889 0.4800 0.3407
Li ×4 at 0.6206 0.9142 0.6914
Li ×4 at 0.9635 0.2136 0.1656
Li ×4 at 0.6225 0.2573 0.8178
Cr ×4 at 0.6673 0.9498 0.9086
Cr ×4 at 0.1360 0.0422 0.3926
P ×4 at 0.4495 0.7550 0.4996
P ×4 at 0.7544 0.6090 0.8620
P ×4 at 0.0438 0.8959 0.1616
O ×4 at 0.3880 0.1276 0.4445
O ×4 at 0.5457 0.3390 0.5875
O ×4 at 0.8259 0.1066 0.8814
O ×4 at 0.1088 0.4213 0.1779
O ×4 at 0.4763 0.6509 0.5931
O ×4 at 0.6649 0.7712 0.8138
O ×4 at 0.8662 0.6197 0.9847
O ×4 at 0.0173 0.7308 0.1934
O ×4 at 0.2539 0.8341 0.4485
O ×4 at 0.8521 0.9761 0.0866
O ×4 at 0.1449 0.0005 0.2637
O ×4 at 0.6019 0.4824 0.8152
Volume 219.8 Å³ per formula unit, formation energy -1234 kcal/mol

---

LiCrP4O12
Space group Cc (No. 9), 72 atoms in the conventional cell
Cell: a = 9.243 Å, b = 13.777 Å, c = 7.466 Å, β = 103.55 °
Li ×4 at 0.6746 0.8491 0.2211
Cr ×4 at 0.5028 0.3701 0.2661
P ×4 at 0.4115 0.1653 0.3513
P ×4 at 0.5917 0.1737 0.1009
P ×4 at 0.1235 0.9207 0.6881
P ×4 at 0.8615 0.0759 0.3455
O ×4 at 0.5268 0.1356 0.5106
O ×4 at 0.6299 0.3671 0.5173
O ×4 at 0.4909 0.6215 0.2659
O ×4 at 0.3682 0.7284 0.8280
O ×4 at 0.2626 0.8927 0.8453
O ×4 at 0.6274 0.7297 0.6944
O ×4 at 0.1153 0.9715 0.1786
O ×4 at 0.4511 0.8692 0.6639
O ×4 at 0.5706 0.8353 0.4021
O ×4 at 0.7183 0.9018 0.6956
O ×4 at 0.8596 0.8731 0.0211
O ×4 at 0.8751 0.9673 0.3516
Volume 231.1 Å³ per formula unit, formation energy -1024 kcal/mol

---

Li6Cr5P8O28
Space group P-1 (No. 2), 94 atoms in the conventional cell
Cell: a = 9.058 Å, b = 10.573 Å, c = 12.661 Å, α = 89.83 °, β = 74.51 °, γ = 68.04 °
Li ×2 at 0.7684 0.0406 0.7751
Li ×2 at 0.0769 0.8719 0.9150
Li ×2 at 0.9155 0.5550 0.7994
Li ×1 at 0.5000 0.5000 0.0000
Li ×2 at 0.0511 0.8873 0.4037
Li ×2 at 0.8228 0.5466 0.3897
Li ×1 at 0.5000 0.5000 0.5000
Cr ×2 at 0.0943 0.2860 0.8929
Cr ×2 at 0.4711 0.2546 0.9278
Cr ×2 at 0.0930 0.2734 0.3809
Cr ×2 at 0.7982 0.9902 0.2639
Cr ×2 at 0.4542 0.2577 0.4300
P ×2 at 0.1954 0.5653 0.8971
P ×2 at 0.5652 0.7907 0.8206
P ×2 at 0.7996 0.3077 0.7993
P ×2 at 0.2990 0.0274 0.9605
P ×2 at 0.1640 0.5752 0.4031
P ×2 at 0.5759 0.8011 0.3196
P ×2 at 0.7801 0.3021 0.2989
P ×2 at 0.2786 0.0312 0.4574
O ×2 at 0.1320 0.8467 0.7526
O ×2 at 0.2990 0.6075 0.7874
O ×2 at 0.5195 0.2038 0.7595
O ×2 at 0.1032 0.4880 0.8612
O ×2 at 0.7496 0.7588 0.7729
O ×2 at 0.1724 0.0128 0.9049
O ×2 at 0.4810 0.9475 0.8795
O ×2 at 0.9123 0.3717 0.8238
O ×2 at 0.0741 0.7044 0.9615
O ×2 at 0.3197 0.4804 0.9518
O ×2 at 0.2842 0.1774 0.9606
O ×2 at 0.6507 0.3280 0.8945
O ×2 at 0.5329 0.7044 0.9111
O ×2 at 0.7217 0.0257 0.9300
O ×2 at 0.1045 0.8413 0.2502
O ×2 at 0.2741 0.6043 0.2924
O ×2 at 0.5216 0.2017 0.2679
O ×2 at 0.0559 0.5086 0.3738
O ×2 at 0.7369 0.8209 0.2631
O ×2 at 0.1755 0.0106 0.3880
O ×2 at 0.4697 0.9382 0.4048
O ×2 at 0.9030 0.3592 0.3176
O ×2 at 0.0630 0.7165 0.4687
O ×2 at 0.2851 0.4820 0.4595
O ×2 at 0.2782 0.1765 0.4527
O ×2 at 0.6385 0.3266 0.4026
O ×2 at 0.6052 0.6888 0.3958
O ×2 at 0.7805 0.0003 0.4267
Volume 538.7 Å³ per formula unit, formation energy -2667 kcal/mol

---

Li2CrP2O7
Space group C2/c (No. 15), 48 atoms in the conventional cell
Cell: a = 15.287 Å, b = 4.903 Å, c = 8.732 Å, β = 114.41 °
Li ×8 at 0.6902 0.1399 0.0515
Cr ×4 at 0.5000 0.0000 0.5000
P ×8 at 0.6028 0.6275 0.8132
O ×8 at 0.6014 0.1591 0.4389
O ×8 at 0.8223 0.9136 0.6142
O ×4 at 0.0000 0.0284 0.2500
O ×8 at 0.6050 0.2369 0.1578
Volume 149.0 Å³ per formula unit, formation energy -702 kcal/mol

---

LiCr4P3O12
Space group P-1 (No. 2), 80 atoms in the conventional cell
Cell: a = 6.427 Å, b = 9.739 Å, c = 15.968 Å, α = 89.74 °, β = 88.56 °, γ = 87.11 °
Li ×2 at 0.1685 0.2943 0.4414
Li ×2 at 0.3467 0.7840 0.0626
Cr ×2 at 0.0129 0.5512 0.0978
Cr ×2 at 0.0127 0.9881 0.1415
Cr ×2 at 0.2473 0.7584 0.2957
Cr ×2 at 0.2401 0.2211 0.6914
Cr ×2 at 0.2705 0.2546 0.1941
Cr ×2 at 0.2385 0.7303 0.7942
Cr ×2 at 0.4728 0.9662 0.5942
Cr ×2 at 0.4808 0.4703 0.3508
P ×2 at 0.9968 0.2144 0.0306
P ×2 at 0.0113 0.0694 0.3313
P ×2 at 0.9980 0.4774 0.2895
P ×2 at 0.5263 0.9572 0.2113
P ×2 at 0.4941 0.7262 0.4709
P ×2 at 0.4989 0.5439 0.1607
O ×2 at 0.0410 0.3657 0.0168
O ×2 at 0.0259 0.1344 0.2378
O ×2 at 0.0644 0.4233 0.2000
O ×2 at 0.0490 0.8443 0.0550
O ×2 at 0.9933 0.6359 0.2854
O ×2 at 0.9616 0.0874 0.6797
O ×2 at 0.1832 0.1240 0.3824
O ×2 at 0.2085 0.8891 0.6405
O ×2 at 0.1572 0.4232 0.3506
O ×2 at 0.2174 0.5800 0.6941
O ×2 at 0.1771 0.1380 0.0755
O ×2 at 0.2011 0.8007 0.9139
O ×2 at 0.2859 0.2804 0.5715
O ×2 at 0.3426 0.6542 0.4170
O ×2 at 0.3650 0.8926 0.1599
O ×2 at 0.2492 0.0994 0.8059
O ×2 at 0.2894 0.4152 0.8678
O ×2 at 0.3280 0.5950 0.1022
O ×2 at 0.4799 0.3331 0.4418
O ×2 at 0.4215 0.8797 0.4823
O ×2 at 0.4949 0.8872 0.7865
O ×2 at 0.4993 0.6158 0.8278
O ×2 at 0.4486 0.6030 0.2512
O ×2 at 0.4891 0.9014 0.3050
Volume 249.5 Å³ per formula unit, formation energy -1071 kcal/mol

---

LiCrP3O9
Space group P2_12_12_1 (No. 19), 56 atoms in the conventional cell
Cell: a = 8.309 Å, b = 8.671 Å, c = 8.692 Å
Li ×4 at 0.3768 0.4147 0.1070
Cr ×4 at 0.0947 0.3597 0.8810
P ×4 at 0.2811 0.9323 0.5652
P ×4 at 0.4354 0.4405 0.7326
P ×4 at 0.4500 0.8120 0.0497
O ×4 at 0.0915 0.3445 0.6031
O ×4 at 0.1158 0.1302 0.9394
O ×4 at 0.7873 0.5943 0.9866
O ×4 at 0.0240 0.6995 0.1189
O ×4 at 0.3522 0.1685 0.1193
O ×4 at 0.8389 0.1204 0.1363
O ×4 at 0.1288 0.4285 0.1425
O ×4 at 0.5552 0.9088 0.1509
O ×4 at 0.1100 0.0163 0.2057
Volume 156.6 Å³ per formula unit, formation energy -793 kcal/mol